Relaxed crystal structures (calculated, ±3 kJ/mol per atom)

### Cs2LiVS4
Space group Fddd (No. 70), 64 atoms in the conventional cell, origin choice 2
Cell: a = 5.801 Å, b = 13.571 Å, c = 24.018 Å
Cs ×16 at 0.8750 0.8750 0.6974; neighbours 8 S at 3.51–3.80 Å
Li ×8 at 0.8750 0.8750 0.3750; neighbours 4 S at 2.39 Å
V ×8 at 0.8750 0.3750 0.3750; neighbours 4 S at 2.15 Å
S ×32 at 0.9069 0.7160 0.5737; neighbours 1 V at 2.15 Å, 1 Li at 2.39 Å, 4 Cs at 3.51–3.80 Å
Volume 236.4 Å³ per formula unit, formation energy -1041 kJ/mol

---

### CsLuMo2O8
Space group Pccm (No. 49), 24 atoms in the conventional cell
Cell: a = 4.992 Å, b = 9.398 Å, c = 7.831 Å
Cs ×2 at 0.0000 0.5000 0.2500; neighbours 12 O at 3.05–3.86 Å
Lu ×2 at 0.0000 0.0000 0.2500; neighbours 8 O at 2.24–2.39 Å
Mo ×4 at 0.5255 0.1922 0.5000; neighbours 5 O at 1.71–2.63 Å
O ×4 at 0.2495 0.0609 0.5000; neighbours 2 Mo at 1.85–2.63 Å, 2 Lu at 2.39 Å
O ×8 at 0.2568 0.1869 0.1792; neighbours 1 Mo at 1.78 Å, 1 Lu at 2.24 Å, 1 Cs at 3.26 Å
O ×4 at 0.3880 0.3593 0.5000; neighbours 1 Mo at 1.71 Å, 4 Cs at 3.05–3.86 Å
Volume 183.7 Å³ per formula unit, formation energy -2973 kJ/mol

---

### CsLuMo2O8
Space group C2/c (No. 15), 48 atoms in the conventional cell
Cell: a = 10.609 Å, b = 10.344 Å, c = 7.617 Å, β = 130.56 °
Cs ×4 at 0.5000 0.6933 0.7500; neighbours 14 O at 2.85–3.94 Å
Lu ×4 at 0.5000 0.2689 0.7500; neighbours 8 O at 2.23–2.68 Å
Mo ×8 at 0.3058 0.0019 0.7674; neighbours 6 O at 1.74–2.36 Å
O ×8 at 0.3148 0.9286 0.5698; neighbours 2 Mo at 1.74–2.36 Å, 2 Cs at 2.85 Å
O ×8 at 0.7759 0.1578 0.8754; neighbours 1 Mo at 1.82 Å, 2 Lu at 2.36–2.68 Å, 2 Cs at 3.11–3.94 Å
O ×8 at 0.5229 0.1092 0.9660; neighbours 2 Mo at 1.99–2.07 Å, 1 Lu at 2.23 Å, 1 Cs at 3.10 Å
O ×8 at 0.1330 0.9199 0.7044; neighbours 1 Mo at 1.78 Å, 1 Lu at 2.28 Å, 2 Cs at 3.00–3.28 Å
Volume 158.8 Å³ per formula unit, formation energy -2938 kJ/mol

---

### CsLu7S11
Space group Cmce (No. 64), 152 atoms in the conventional cell
Cell: a = 15.170 Å, b = 13.319 Å, c = 18.711 Å
Cs ×8 at 0.5000 0.0897 0.0921; neighbours 11 S at 3.48–4.00 Å
Lu ×8 at 0.5000 0.4030 0.1759; neighbours 6 S at 2.58–2.77 Å
Lu ×16 at 0.6272 0.1743 0.3267; neighbours 6 S at 2.59–2.81 Å
Lu ×8 at 0.6235 0.5000 0.0000; neighbours 6 S at 2.64–2.71 Å
Lu ×16 at 0.7569 0.4203 0.1589; neighbours 6 S at 2.57–2.72 Å
Lu ×8 at 0.2500 0.7500 0.0000; neighbours 6 S at 2.63–2.70 Å
S ×16 at 0.6263 0.3391 0.0824; neighbours 4 Lu at 2.64–2.73 Å, 1 Cs at 3.84 Å
S ×16 at 0.6296 0.4979 0.2451; neighbours 4 Lu at 2.67–2.72 Å, 1 Cs at 3.83 Å
S ×16 at 0.2556 0.5863 0.0825; neighbours 4 Lu at 2.64–2.72 Å, 1 Cs at 3.88 Å
S ×16 at 0.3724 0.8271 0.0833; neighbours 3 Lu at 2.57–2.64 Å, 2 Cs at 3.97–4.00 Å
S ×8 at 0.5000 0.2364 0.2458; neighbours 3 Lu at 2.58 Å, 1 Cs at 3.48 Å
S ×8 at 0.5000 0.0736 0.4093; neighbours 5 Lu at 2.71–2.81 Å
S ×8 at 0.7500 0.2634 0.2500; neighbours 4 Lu at 2.63–2.70 Å
Volume 472.6 Å³ per formula unit, formation energy -4264 kJ/mol